Crystal structure (computed, ±0.05 eV/atom)

### Nd12Pt7In
Space group I4/mcm (No. 140), 80 atoms in the conventional cell
Cell: a = 11.862 Å, c = 14.445 Å
Nd ×32 at 0.5726 0.7071 0.6427
Nd ×8 at 0.1729 0.6729 0.0000
Nd ×8 at 0.0000 0.5000 0.1393
In ×4 at 0.5000 0.5000 0.5000
Pt ×8 at 0.1252 0.6252 0.5000
Pt ×16 at 0.1736 0.6736 0.1950
Pt ×4 at 0.0000 0.0000 0.2500
Volume 508.1 Å³ per formula unit, formation energy -0.910 eV/atom
Same arrangement of atoms: Pr12Pt7In, Ce12Pt7In, Ho12Pt7In